Relaxed crystal structures (calculated, ±0.05 eV per atom)

### HNS2Cl2O4
Space group P2_1/c (No. 14), 40 atoms in the conventional cell
Cell: a = 7.678 Å, b = 9.875 Å, c = 9.145 Å, β = 110.92 °
H ×4 at 0.8605 0.7239 0.6415; neighbours 1 N at 1.02 Å
S ×4 at 0.0793 0.6992 0.8898; neighbours 2 O at 1.41 Å, 1 N at 1.65 Å, 1 Cl at 2.00 Å
S ×4 at 0.6837 0.7651 0.7907; neighbours 2 O at 1.41 Å, 1 N at 1.63 Å, 1 Cl at 1.98 Å
N ×4 at 0.8751 0.7356 0.7565; neighbours 1 H at 1.02 Å, 2 S at 1.63 Å
Cl ×4 at 0.2030 0.8802 0.9330; neighbours 1 S at 2.00 Å
Cl ×4 at 0.5985 0.5822 0.8250; neighbours 1 S at 1.98 Å
O ×4 at 0.1738 0.6179 0.8150; neighbours 1 S at 1.41 Å
O ×4 at 0.0498 0.6590 0.0279; neighbours 1 S at 1.42 Å
O ×4 at 0.5538 0.8173 0.6501; neighbours 1 S at 1.41 Å
O ×4 at 0.7310 0.8370 0.9344; neighbours 1 S at 1.42 Å
Volume 161.9 Å³ per formula unit, formation energy -7.66 eV per formula unit

### SnH3N4S4Cl5O
Space group P2_1/c (No. 14), 72 atoms in the conventional cell
Cell: a = 8.905 Å, b = 23.291 Å, c = 6.524 Å, β = 100.36 °
Sn ×4 at 0.2427 0.6397 0.5355; neighbours 1 O at 2.19 Å, 5 Cl at 2.37–2.44 Å
H ×4 at 0.5110 0.6032 0.9216; neighbours 1 N at 1.02 Å
H ×4 at 0.3244 0.7137 0.2407; neighbours 1 O at 0.98 Å
H ×4 at 0.2617 0.6570 0.1220; neighbours 1 O at 0.98 Å
S ×4 at 0.6700 0.6524 0.1878; neighbours 2 N at 1.59–1.66 Å
S ×4 at 0.8362 0.6792 0.8490; neighbours 2 N at 1.55–1.58 Å
S ×4 at 0.8265 0.5568 0.7294; neighbours 2 N at 1.54–1.58 Å
S ×4 at 0.6767 0.5329 0.0862; neighbours 2 N at 1.60–1.66 Å
N ×4 at 0.5904 0.5964 0.0527; neighbours 1 H at 1.02 Å, 2 S at 1.66 Å
N ×4 at 0.7797 0.6853 0.0591; neighbours 2 S at 1.55–1.59 Å
N ×4 at 0.7939 0.6234 0.7138; neighbours 2 S at 1.58 Å
N ×4 at 0.7773 0.5230 0.9098; neighbours 2 S at 1.54–1.60 Å
Cl ×4 at 0.0526 0.5829 0.3254; neighbours 1 Sn at 2.38 Å
Cl ×4 at 0.0734 0.7187 0.5194; neighbours 1 Sn at 2.37 Å
Cl ×4 at 0.4434 0.7020 0.7190; neighbours 1 Sn at 2.44 Å
Cl ×4 at 0.4324 0.5669 0.5334; neighbours 1 Sn at 2.40 Å
Cl ×4 at 0.1857 0.6030 0.8593; neighbours 1 Sn at 2.42 Å
O ×4 at 0.3157 0.6722 0.2547; neighbours 2 H at 0.98 Å, 1 Sn at 2.19 Å
Volume 332.8 Å³ per formula unit, formation energy -5.51 eV per formula unit

### ZnH12N4Cl4O3
Space group Pnma (No. 62), 96 atoms in the conventional cell
Cell: a = 9.142 Å, b = 9.977 Å, c = 12.119 Å
Zn ×4 at 0.6759 0.7500 0.0895; neighbours 4 Cl at 2.26–2.29 Å
H ×4 at 0.6115 0.7500 0.6169; neighbours 1 N at 1.03 Å
H ×8 at 0.5521 0.5639 0.8192; neighbours 1 N at 1.02 Å
H ×8 at 0.6028 0.0701 0.7486; neighbours 1 N at 1.02 Å
H ×8 at 0.5174 0.8329 0.5194; neighbours 1 N at 1.02 Å
H ×8 at 0.6123 0.0736 0.8862; neighbours 1 N at 1.02 Å
H ×4 at 0.6696 0.7500 0.4860; neighbours 1 N at 1.02 Å
H ×8 at 0.7280 0.5232 0.8124; neighbours 1 N at 1.03 Å
N ×4 at 0.5798 0.7500 0.5356; neighbours 4 H at 1.02 Å
N ×8 at 0.6238 0.0148 0.8177; neighbours 4 H at 1.02 Å
N ×4 at 0.6722 0.2500 0.2728; neighbours 3 O at 1.25 Å
Cl ×4 at 0.5405 0.2500 0.0061; neighbours 1 Zn at 2.29 Å
Cl ×4 at 0.6182 0.7500 0.2725; neighbours 1 Zn at 2.28 Å
Cl ×8 at 0.6952 0.0624 0.5504; neighbours 1 Zn at 2.26 Å
O ×8 at 0.6062 0.1411 0.2842; neighbours 1 N at 1.25 Å
O ×4 at 0.6936 0.7500 0.7531; neighbours 1 N at 1.25 Å
Volume 276.3 Å³ per formula unit, formation energy -17.02 eV per formula unit

---

Relaxed crystal structures (±1.2 kcal/mol per atom)

### H8PN4Cl
Space group Pbcn (No. 60), 56 atoms in the conventional cell
Cell: a = 4.584 Å, b = 16.170 Å, c = 7.584 Å
P ×4 at 0.0000 0.3723 0.2500
H ×8 at 0.2154 0.2528 0.3496
H ×8 at 0.2496 0.3319 0.4986
H ×8 at 0.2511 0.4897 0.1694
H ×8 at 0.2621 0.4154 0.0074
N ×8 at 0.1468 0.3090 0.3906
N ×8 at 0.1761 0.4348 0.1234
Cl ×4 at 0.0000 0.1143 0.2500
Volume 140.5 Å³ per formula unit, formation energy -154 kcal/mol

---

### H12P2N7Cl
Space group P-1 (No. 2), 44 atoms in the conventional cell
Cell: a = 5.786 Å, b = 7.279 Å, c = 10.784 Å, α = 108.90 °, β = 104.15 °, γ = 91.17 °
P ×2 at 0.2211 0.3088 0.5668
P ×2 at 0.3977 0.6554 0.8057
H ×2 at 0.2156 0.6483 0.9707
H ×2 at 0.1916 0.4229 0.8527
H ×2 at 0.1728 0.9190 0.8229
H ×2 at 0.1755 0.6673 0.5103
H ×2 at 0.1170 0.7450 0.3735
H ×2 at 0.2474 0.0169 0.6006
H ×2 at 0.1937 0.1378 0.3418
H ×2 at 0.4685 0.9780 0.8367
H ×2 at 0.2150 0.4264 0.1626
H ×2 at 0.3803 0.3489 0.4017
H ×2 at 0.5020 0.1719 0.6915
H ×2 at 0.2355 0.2252 0.0337
N ×2 at 0.2181 0.5692 0.8740
N ×2 at 0.0685 0.7405 0.4570
N ×2 at 0.3420 0.8812 0.8381
N ×2 at 0.3239 0.1574 0.6448
N ×2 at 0.2425 0.2729 0.4134
N ×2 at 0.3566 0.5209 0.6508
N ×2 at 0.3137 0.3178 0.1286
Cl ×2 at 0.1348 0.8352 0.1742
Volume 207.1 Å³ per formula unit, formation energy -221 kcal/mol

---

### PdH8N2Cl6
Space group Fm-3m (No. 225), 68 atoms in the conventional cell
Cell: a = 9.692 Å
H ×32 at 0.3109 0.8109 0.6891
Pd ×4 at 0.0000 0.5000 0.0000
N ×8 at 0.2500 0.7500 0.7500
Cl ×24 at 0.0000 0.0000 0.2617
Volume 227.6 Å³ per formula unit, formation energy -249 kcal/mol

---

### PtH8N2Cl6
Space group Fm-3m (No. 225), 68 atoms in the conventional cell
Cell: a = 9.717 Å
H ×32 at 0.8107 0.1893 0.3107
Pt ×4 at 0.5000 0.5000 0.0000
N ×8 at 0.7500 0.2500 0.2500
Cl ×24 at 0.5000 0.0000 0.2614
Volume 229.4 Å³ per formula unit, formation energy -265 kcal/mol

---

### PtHN5Cl4
Space group P1 (No. 1), 33 atoms in the conventional cell
Cell: a = 8.194 Å, b = 9.529 Å, c = 11.126 Å, α = 106.59 °, β = 107.89 °, γ = 94.78 °
H ×1 at 0.8504 0.5632 0.8131
H ×1 at 0.1437 0.3095 0.9147
H ×1 at 0.7821 0.9874 0.2151
Pt ×1 at 0.7650 0.3397 0.3614
Pt ×1 at 0.3954 0.6544 0.9940
Pt ×1 at 0.5617 0.0773 0.6827
N ×1 at 0.6799 0.2402 0.7011
N ×1 at 0.8909 0.2425 0.4628
N ×1 at 0.4742 0.6886 0.1648
N ×1 at 0.2577 0.4887 0.8834
N ×1 at 0.7134 0.5059 0.3552
N ×1 at 0.5233 0.8786 0.5985
N ×1 at 0.2967 0.3218 0.2892
N ×1 at 0.0250 0.6112 0.0943
N ×1 at 0.0484 0.8152 0.5669
N ×1 at 0.3939 0.4475 0.6143
N ×1 at 0.8911 0.5407 0.0051
N ×1 at 0.5070 0.0200 0.3630
N ×1 at 0.1692 0.2657 0.2809
N ×1 at 0.2626 0.8161 0.9673
N ×1 at 0.9743 0.8927 0.6111
Cl ×1 at 0.2611 0.5601 0.5888
Cl ×1 at 0.7405 0.4237 0.0311
Cl ×1 at 0.2999 0.9586 0.3064
Cl ×1 at 0.6182 0.1728 0.1550
Cl ×1 at 0.5831 0.7605 0.9141
Cl ×1 at 0.3825 0.1331 0.8013
Cl ×1 at 0.8779 0.6018 0.7183
Cl ×1 at 0.0611 0.2061 0.9395
Cl ×1 at 0.5605 0.7456 0.4880
Cl ×1 at 0.0316 0.2323 0.5957
Cl ×1 at 0.8703 0.9003 0.2667
Cl ×1 at 0.0714 0.5984 0.2559
Volume 259.4 Å³ per formula unit, formation energy 218 kcal/mol

---

### PtH24N8Cl2
Space group P2_1/c (No. 14), 70 atoms in the conventional cell
Cell: a = 7.645 Å, b = 10.143 Å, c = 10.436 Å, β = 125.40 °
H ×4 at 0.8234 0.1434 0.6043
H ×4 at 0.8315 0.2290 0.4745
H ×4 at 0.6882 0.1151 0.2464
H ×4 at 0.6339 0.8207 0.5712
H ×4 at 0.6099 0.9676 0.2620
H ×4 at 0.0483 0.2168 0.6566
H ×4 at 0.0319 0.1013 0.9001
H ×4 at 0.7040 0.9175 0.7161
H ×4 at 0.5846 0.7788 0.6977
H ×4 at 0.7574 0.9836 0.1923
H ×4 at 0.2138 0.0022 0.0366
H ×4 at 0.2776 0.1521 0.0220
Pt ×2 at 0.0000 0.0000 0.5000
N ×4 at 0.7339 0.0188 0.2742
N ×4 at 0.9172 0.1651 0.5666
N ×4 at 0.1879 0.0729 0.9583
N ×4 at 0.6971 0.8208 0.6878
Cl ×4 at 0.6382 0.1600 0.7319
Volume 329.8 Å³ per formula unit, formation energy -332 kcal/mol

---

### Ru2PtH30N10Cl10
Space group C2/m (No. 12), 106 atoms in the conventional cell
Cell: a = 11.096 Å, b = 7.906 Å, c = 13.336 Å, β = 99.62 °
H ×8 at 0.2474 0.1998 0.7440
H ×8 at 0.6621 0.6999 0.8910
H ×8 at 0.4843 0.1024 0.6655
H ×8 at 0.6813 0.7938 0.6394
H ×8 at 0.8187 0.8488 0.6912
H ×8 at 0.5248 0.7821 0.8785
H ×4 at 0.4354 0.0000 0.7590
H ×8 at 0.6321 0.8482 0.9685
Ru ×4 at 0.6750 0.0000 0.8010
Pt ×2 at 0.5000 0.5000 0.5000
N ×8 at 0.7359 0.8137 0.7077
N ×4 at 0.5001 0.0000 0.7123
N ×8 at 0.6155 0.8107 0.8941
Cl ×4 at 0.0115 0.0000 0.6758
Cl ×4 at 0.1322 0.0000 0.0990
Cl ×4 at 0.2119 0.0000 0.5199
Cl ×4 at 0.5000 0.7920 0.5000
Cl ×4 at 0.3206 0.0000 0.8763
Volume 576.7 Å³ per formula unit, formation energy -649 kcal/mol

---

### Ru2ReH30N10Cl10
Space group C2/m (No. 12), 106 atoms in the conventional cell
Cell: a = 11.106 Å, b = 7.981 Å, c = 13.328 Å, β = 100.11 °
Re ×2 at 0.0000 0.0000 0.5000
H ×8 at 0.0238 0.7143 0.8792
H ×8 at 0.1332 0.6517 0.9693
H ×8 at 0.1601 0.7986 0.8906
H ×8 at 0.1822 0.7001 0.6391
H ×8 at 0.7442 0.2988 0.7437
H ×8 at 0.3198 0.6512 0.6955
H ×4 at 0.9346 0.5000 0.7585
H ×8 at 0.9830 0.6012 0.6650
Ru ×4 at 0.1743 0.5000 0.8021
N ×8 at 0.1150 0.6879 0.8946
N ×8 at 0.2355 0.6844 0.7090
N ×4 at 0.9992 0.5000 0.7120
Cl ×4 at 0.4877 0.5000 0.3204
Cl ×4 at 0.0000 0.2943 0.5000
Cl ×4 at 0.7145 0.5000 0.5220
Cl ×4 at 0.3666 0.5000 0.9040
Cl ×4 at 0.8199 0.5000 0.8753
Volume 581.5 Å³ per formula unit, formation energy -672 kcal/mol